Relaxed crystal structures (computed, ±0.04 eV/atom)

GeTe
Space group R3m (No. 160), 6 atoms in the conventional cell
Cell: a = 4.149 Å, c = 10.674 Å
Ge ×3 at 0.3333 0.6667 0.6703; neighbours 3 Te at 2.81 Å
Te ×3 at 0.6667 0.3333 0.8086; neighbours 3 Ge at 2.81 Å
Volume 53.0 Å³ per formula unit, formation energy -0.066 eV/atom

---

GeTe
Space group R3m (No. 160), 6 atoms in the conventional cell
Cell: a = 5.047 Å, c = 7.976 Å
Ge ×3 at 0.0000 0.0000 0.1700; neighbours 4 Te at 2.71–2.91 Å
Te ×3 at 0.0000 0.0000 0.8301; neighbours 4 Ge at 2.71–2.91 Å
Volume 58.7 Å³ per formula unit, formation energy 0.116 eV/atom

---

ThGeTe
Space group I4/mmm (No. 139), 12 atoms in the conventional cell
Cell: a = 4.180 Å, c = 18.175 Å
Th ×4 at 0.5000 0.5000 0.3763; neighbours 4 Ge at 3.07 Å, 5 Te at 3.19–3.38 Å, 5 Th at 4.18–4.50 Å
Ge ×4 at 0.0000 0.5000 0.5000; neighbours 4 Th at 3.07 Å
Te ×4 at 0.5000 0.5000 0.1901; neighbours 5 Th at 3.19–3.38 Å
Volume 79.4 Å³ per formula unit, formation energy -1.178 eV/atom

---

TiGeTe6
Space group C2/m (No. 12), 32 atoms in the conventional cell
Cell: a = 13.987 Å, b = 3.877 Å, c = 17.438 Å, β = 105.01 °
Ti ×4 at 0.2645 0.0000 0.2416; neighbours 1 Ge at 2.64 Å, 7 Te at 2.82–2.89 Å, 2 Ti at 3.88 Å
Ge ×4 at 0.7192 0.0000 0.9059; neighbours 1 Ti at 2.64 Å, 3 Te at 2.71–2.73 Å
Te ×4 at 0.0822 0.0000 0.7530; neighbours 2 Ti at 2.87 Å, 2 Te at 3.13 Å
Te ×4 at 0.3469 0.5000 0.4848; neighbours 3 Te at 2.89–3.17 Å
Te ×4 at 0.5870 0.0000 0.6135; neighbours 1 Ti at 2.83 Å, 4 Te at 2.89–3.13 Å
Te ×4 at 0.8752 0.5000 0.8452; neighbours 1 Te at 2.82 Å, 2 Ti at 2.89 Å
Te ×4 at 0.8776 0.0000 0.0357; neighbours 3 Ge at 2.71–2.73 Å
Te ×4 at 0.1808 0.5000 0.3220; neighbours 2 Te at 2.82–3.17 Å, 2 Ti at 2.82 Å
Volume 228.3 Å³ per formula unit, formation energy -0.339 eV/atom